# Crystal structures (calculated, from a machine-learned potential, ±5 kJ/mol per atom)

### Na5Sc2Hf2SiP5O24
Space group P1 (No. 1), 117 atoms in the conventional cell
Cell: a = 8.910 Å, b = 8.910 Å, c = 22.097 Å, α = 90.01 °, β = 90.14 °, γ = 119.88 °
Na: neighbours 6 to 8 O at 2.31–3.04 Å
Hf: neighbours 6 O at 1.96–2.17 Å
Sc: neighbours 6 O at 1.98–2.19 Å
Si: neighbours 4 O at 1.60–1.64 Å
P: neighbours 4 O at 1.50–1.57 Å
O: neighbours 0 to 1 P at 1.50–1.57 Å, 0 to 1 Sc at 1.98–2.19 Å, 0 to 3 Na at 2.31–3.04 Å, 0 to 1 Hf at 1.96–2.17 Å, 0 to 1 Si at 1.60–1.64 Å
Volume 507.0 Å³ per formula unit, formation energy -11442 kJ/mol

### LuMo2Fe10
Space group Immm (No. 71), 26 atoms in the conventional cell
Cell: a = 4.773 Å, b = 8.470 Å, c = 8.547 Å
Lu ×2; neighbours 18 Fe at 2.97–3.24 Å, 2 Mo at 3.07 Å
Fe ×8; neighbours 8 Fe at 2.39–2.61 Å, 2 Mo at 2.60 Å, 2 Lu at 3.24 Å
Fe ×4; neighbours 9 Fe at 2.47–3.52 Å, 2 Mo at 2.75 Å, 2 Lu at 2.97 Å
Fe ×4; neighbours 8 Fe at 2.44–2.64 Å, 2 Mo at 2.64 Å, 2 Lu at 3.07 Å
Fe ×4; neighbours 9 Fe at 2.45–2.69 Å, 4 Mo at 2.94 Å, 1 Lu at 3.01 Å
Mo ×4; neighbours 1 Mo at 2.41 Å, 12 Fe at 2.60–2.94 Å, 1 Lu at 3.07 Å
Volume 172.8 Å³ per formula unit, formation energy 25 kJ/mol

### Li3MnVP3O12
Space group P1 (No. 1), 80 atoms in the conventional cell
Cell: a = 8.361 Å, b = 8.497 Å, c = 14.990 Å, α = 105.82 °, β = 90.50 °, γ = 118.73 °
Li: neighbours 4 to 5 O at 1.86–2.26 Å
Mn: neighbours 6 O at 1.86–2.34 Å
V: neighbours 6 O at 1.88–2.08 Å
P: neighbours 4 O at 1.51–1.57 Å
O: neighbours 1 P at 1.51–1.57 Å, 0 to 1 V at 1.88–2.08 Å, 0 to 2 Li at 1.86–2.26 Å, 0 to 1 Mn at 1.86–2.34 Å
Volume 221.5 Å³ per formula unit, formation energy -4912 kJ/mol


# Crystal structure (±0.05 eV per atom)

Sc3HfSi8
Space group Pmm2 (No. 25), 12 atoms in the conventional cell
Cell: a = 3.645 Å, b = 3.716 Å, c = 14.550 Å
Hf ×1; neighbours 10 Si at 2.71–2.96 Å, 2 Sc at 3.50 Å, 4 Hf at 3.64–3.72 Å
Sc ×1; neighbours 10 Si at 2.70–2.92 Å, 6 Sc at 3.53–3.72 Å
Sc ×1; neighbours 10 Si at 2.71–2.94 Å, 6 Sc at 3.53–3.72 Å
Sc ×1; neighbours 10 Si at 2.69–2.91 Å, 2 Hf at 3.50 Å, 4 Sc at 3.64–3.72 Å
Si ×1; neighbours 2 Si at 2.37 Å, 6 Sc at 2.71–2.92 Å
Si ×1; neighbours 2 Si at 2.40 Å, 4 Sc at 2.69 Å, 2 Hf at 2.96 Å
Si ×1; neighbours 2 Si at 2.40 Å, 4 Hf at 2.71 Å, 2 Sc at 2.91 Å
Si ×1; neighbours 2 Si at 2.37 Å, 6 Sc at 2.70–2.94 Å
Si ×1; neighbours 4 Si at 2.60 Å, 2 Hf at 2.81 Å, 2 Sc at 2.82 Å
Si ×1; neighbours 4 Si at 2.60 Å, 4 Sc at 2.82 Å
Si ×1; neighbours 4 Si at 2.60 Å, 2 Hf at 2.80 Å, 2 Sc at 2.83 Å
Si ×1; neighbours 4 Si at 2.60 Å, 4 Sc at 2.82 Å
Volume 197.0 Å³ per formula unit, formation energy -6.38 eV per formula unit


# Lowest-energy products of mixtures of solids, 0 K

6 HfSe2 + 8 Tb = 3 Hf2Se + Tb3Se4 + 5 TbSe
Formation energies (kcal/mol): HfSe2 -106.2; Tb 0.0; Hf2Se -69.6; Tb3Se4 -345.5; TbSe -94.8.
ΔE = 3×(-69.6) + 1×(-345.5) + 5×(-94.8) − 6×(-106.2) − 8×(0.0) ≈ -391 ± 20 kcal/mol

2 PbO + Sn = 2 Pb + SnO2
Formation energies (kcal/mol): PbO -52; Sn 0; Pb 0; SnO2 -138.
ΔE = 2×(0) + 1×(-138) − 2×(-52) − 1×(0) = -34 ± 2 kcal/mol

Tb2Se3 + PtSe2: no products of lower energy found

3 ZnCl2 + 2 Lu = 3 Zn + 2 LuCl3
Formation energies (kcal/mol): ZnCl2 -100.4; Lu 0.0; Zn 0.0; LuCl3 -227.8.
ΔE = 3×(0.0) + 2×(-227.8) − 3×(-100.4) − 2×(0.0) ≈ -154 ± 5 kcal/mol

SbCl3 + Er = Sb + ErCl3
Formation energies (kcal/mol): SbCl3 -93.4; Er 0.0; Sb 0.0; ErCl3 -231.8.
ΔE = 1×(0.0) + 1×(-231.8) − 1×(-93.4) − 1×(0.0) ≈ -138 ± 2 kcal/mol

RbBr + Zr: no products of lower energy found


6 HfSe2 + 8 Pr -> 3 Hf2Se + Pr3Se4 + 5 PrSe   -1788 ± 100 kJ/mol
Cr2O3 + Ac2O3 -> 2 AcCrO3   -155 ± 16 kJ/mol
ZnCl2 + EuCl3: no products of lower energy found


HfSe2 + 2 Sr -> Hf + 2 SrSe
Formation energies (eV): HfSe2 -4.607; Sr 0.000; Hf 0.000; SrSe -4.762.
ΔE = 1×(0.000) + 2×(-4.762) − 1×(-4.607) − 2×(0.000) ≈ -4.92 ± 0.19 eV

TbBr3 + AcBr3: no products of lower energy found


# Bond lengths by coordination number

| bond | neighbours | average length, median (Å) | average length, middle 80% (Å) | crystals | example |
| --- | --- | --- | --- | --- | --- |
| Hf–Se | 4 | 2.64 | 2.44–3.03 | 4 | RbCu3HfSe4 |
| Ta–Se | 4 | 2.40 | 2.40–2.63 | 11 | K2CuTaSe4 |
| Pt–Se | 4 | 2.46 | 2.44–2.48 | 17 | CsPt2Se3 |
| Au–Se | 4 | 2.48 | 2.47–2.61 | 12 | CsAuUSe3 |
| Hg–Se | 4 | 2.65 | 2.60–2.69 | 59 | Cu3HgGaSe4 |


bond,neighbours,"average length, median (Å)","average length, middle 80% (Å)",crystals,example
Hf–Se,4,2.64,2.44–3.03,4,HfMoSe
Hf–Se,6,2.68,2.65–2.70,18,Tl2PbHfSe4
Hf–Se,7,2.73,2.68–2.75,4,Cs4Hf3Se14


# Lowest-energy products of mixtures of solids, 0 K

HfSe2 + Er2Se3: no products of lower energy found
GdCl3 + AsCl5: no products of lower energy found
CaS + Ir: no products of lower energy found
CO2 + PuO2: no products of lower energy found
Ce2S3 + 3 Ca = 2 Ce + 3 CaS   -57 ± 6 kcal/mol
PmN + HoN: no products of lower energy found
2 AgBr + Fe = 2 Ag + FeBr2   -11 ± 2 kcal/mol
WO3 + 2 Ga = W + Ga2O3   -59 ± 3 kcal/mol
MgF2 + AlF3: no products of lower energy found
Eu2O3 + Tc: no products of lower energy found